# MgMWS4, M = La, Sm, Dy and Lu, space group Imm2 (No. 44) (computed, from a machine-learned potential, ±0.03 eV/atom)

- MgLaWS4: a 7.114 Å, b 8.013 Å, c 11.067 Å, M–S distance 2.75 Å, energy of formation -1.299 eV/atom
- MgSmWS4: a 7.045 Å, b 7.832 Å, c 10.923 Å, M–S distance 2.68 Å, energy of formation -1.342 eV/atom
- MgDyWS4: a 7.012 Å, b 7.754 Å, c 10.860 Å, M–S distance 2.64 Å, energy of formation -1.384 eV/atom
- MgLuWS4: a 6.997 Å, b 7.640 Å, c 10.822 Å, M–S distance 2.60 Å, energy of formation -1.391 eV/atom


# Bond lengths by coordination number

bond,neighbours,"average length, median (Å)","average length, middle 80% (Å)",crystals,example
W(IV)–S,6,2.40,2.40–2.40,5,WS2


# Lowest-energy products of mixtures of solids, 0 K

WS2 + Na2S: no products of lower energy found

PrN + Lu → Pr + LuN
Formation energies (eV): PrN -3.075; Lu 0.000; Pr 0.000; LuN -4.007.
ΔE = 1×(0.000) + 1×(-4.007) − 1×(-3.075) − 1×(0.000) ≈ -0.93 ± 0.3 eV

2 DyF3 + 3 Sm → 2 Dy + 3 SmF2
Formation energies (eV): DyF3 -17.613; Sm 0.000; Dy 0.000; SmF2 -12.239.
ΔE = 2×(0.000) + 3×(-12.239) − 2×(-17.613) − 3×(0.000) ≈ -1.49 ± 0.2 eV

Dy2Te3 + PtTe2: no products of lower energy found

2 ThF4 + RbF → RbTh2F9
Formation energies (eV): ThF4 -21.915; RbF -5.779; RbTh2F9 -50.751.
ΔE = 1×(-50.751) − 2×(-21.915) − 1×(-5.779) ≈ -1.14 ± 0.09 eV

GdCl3 + WCl6: no products of lower energy found

PuF4 + NiF2: no products of lower energy found

AcN + Ta3N5: no products of lower energy found


3 WS2 + 2 Cs2S ⟶ W + 2 Cs2WS4
Formation energies (kJ/mol): WS2 -259.4; Cs2S -361.1; W 0.0; Cs2WS4 -769.1.
ΔE = 1×(0.0) + 2×(-769.1) − 3×(-259.4) − 2×(-361.1) ≈ -38 ± 50 kJ/mol

MnSe + Li2Se: no products of lower energy found

Ir2S3 + 3 Pt ⟶ 2 Ir + 3 PtS
Formation energies (kJ/mol): Ir2S3 -218; Pt 0; Ir 0; PtS -79.
ΔE = 2×(0) + 3×(-79) − 1×(-218) − 3×(0) = -19 ± 30 kJ/mol

UF6 + 2 Tb ⟶ U + 2 TbF3
Formation energies (kJ/mol): UF6 -2234.8; Tb 0.0; U 0.0; TbF3 -1698.3.
ΔE = 1×(0.0) + 2×(-1698.3) − 1×(-2234.8) − 2×(0.0) ≈ -1162 ± 17 kJ/mol

OsO2 + Ti ⟶ Os + TiO2
Formation energies (kJ/mol): OsO2 -285; Ti 0; Os 0; TiO2 -949.
ΔE = 1×(0) + 1×(-949) − 1×(-285) − 1×(0) = -664 ± 8 kJ/mol

NdI3 + EuI2: no products of lower energy found


WS2 + Dy2S3: no products of lower energy found
As2Se3 + 2 Sm -> 2 As + Sm2Se3   -10.18 ± 0.3 eV
Li2S + In: no products of lower energy found


# Crystal structure (±3 kJ/mol per atom)

### MgW2Sb4O12
Space group P1 (No. 1), 19 atoms in the conventional cell
Cell: a = 5.193 Å, b = 5.546 Å, c = 9.481 Å, α = 85.20 °, β = 88.22 °, γ = 89.85 °
Mg ×1 at 0.9789 0.5095 0.9134; neighbours 5 O at 1.95–2.23 Å
Sb ×1 at 0.5899 0.1734 0.6908; neighbours 4 O at 1.99–2.30 Å
Sb ×1 at 0.9634 0.6842 0.6197; neighbours 3 O at 1.92–2.05 Å
Sb ×1 at 0.0397 0.3519 0.3273; neighbours 3 O at 1.96–2.11 Å
Sb ×1 at 0.4146 0.8811 0.3250; neighbours 3 O at 1.99–2.03 Å
W ×1 at 0.9914 0.9989 0.0063; neighbours 6 O at 1.93–1.98 Å
W ×1 at 0.4904 0.4975 0.0133; neighbours 6 O at 1.91–2.01 Å
O ×1 at 0.2413 0.2648 0.9568; neighbours 2 W at 1.95–1.98 Å, 1 Mg at 1.95 Å
O ×1 at 0.2422 0.7508 0.9538; neighbours 2 W at 1.96 Å, 1 Mg at 1.98 Å
O ×1 at 0.7517 0.7361 0.0474; neighbours 2 W at 1.93–1.95 Å, 1 Mg at 2.18 Å
O ×1 at 0.7476 0.2464 0.0556; neighbours 2 W at 1.94 Å, 1 Mg at 2.23 Å
O ×1 at 0.1263 0.9870 0.1950; neighbours 1 W at 1.94 Å, 1 Sb at 2.02 Å
O ×1 at 0.8803 0.0466 0.8116; neighbours 1 W at 1.95 Å, 1 Sb at 2.01 Å
O ×1 at 0.3481 0.4827 0.2025; neighbours 1 W at 1.91 Å, 1 Sb at 2.06 Å
O ×1 at 0.6504 0.5040 0.8176; neighbours 1 Mg at 1.96 Å, 1 W at 2.01 Å, 1 Sb at 2.30 Å
O ×1 at 0.8076 0.3884 0.5570; neighbours 2 Sb at 1.97–1.99 Å
O ×1 at 0.6987 0.9041 0.5552; neighbours 2 Sb at 1.92–2.12 Å
O ×1 at 0.2722 0.1384 0.4387; neighbours 2 Sb at 1.96–1.99 Å
O ×1 at 0.1611 0.6506 0.4318; neighbours 3 Sb at 2.03–2.11 Å
Volume 272.0 Å³ per formula unit, formation energy -3241 kJ/mol